## Relaxed crystal structure (computed, machine-learned potential, ±1.2 kcal/mol per atom)

EuNi2Sb2
Space group I4/mmm (No. 139), 10 atoms in the conventional cell
Cell: a = 4.365 Å, c = 10.732 Å
Eu ×2 at 0.0000 0.0000 0.0000; neighbours 10 Sb at 3.41–3.91 Å, 8 Ni at 3.46 Å, 4 Eu at 4.37 Å
Ni ×4 at 0.5000 0.0000 0.2500; neighbours 4 Sb at 2.50 Å, 4 Ni at 3.09 Å, 4 Eu at 3.46 Å
Sb ×4 at 0.0000 0.0000 0.3641; neighbours 4 Ni at 2.50 Å, 1 Sb at 2.92 Å, 5 Eu at 3.41–3.91 Å
Volume 102.3 Å³ per formula unit, formation energy -75 kcal/mol
Same arrangement of atoms: GdRh2Ge2, LuCo2Ge2, SmRh2Ge2, CeNi2Ge2